Li4Co3E3Sb2O16 (Cm), E = Ti, Cr, Mn, Fe and Ni (computed, ±0.03 eV/atom)

Li4Co3Ti3Sb2O16: a 10.311 Å; b 5.877 Å; c 9.583 Å; β 91.0 °; E–O distance 1.87 Å; energy of formation -2.267 eV/atom. Li4Co3Cr3Sb2O16: a 9.940 Å; b 5.747 Å; c 9.365 Å; β 90.7 °; E–O distance 1.92 Å; energy of formation -1.958 eV/atom. Li4Co3Mn3Sb2O16: a 10.039 Å; b 5.722 Å; c 9.481 Å; β 92.4 °; E–O distance 1.87 Å; energy of formation -1.863 eV/atom. Li4Co3Fe3Sb2O16: a 10.009 Å; b 5.780 Å; c 9.426 Å; β 91.2 °; E–O distance 1.93 Å; energy of formation -1.756 eV/atom. Li4Co3Ni3Sb2O16: a 9.923 Å; b 5.665 Å; c 9.362 Å; β 91.6 °; E–O distance 1.84 Å; energy of formation -1.599 eV/atom.

---

Li4CrA3O8 (R-3m), A = Ti, V, Fe, Co and Cu (±0.03 eV per atom)

{"compound": "Li4CrTi3O8", "a (Å)": "5.813", "c (Å)": "14.609", "A–O distance (Å)": "2.03", "formation energy from the elements (eV per formula unit)": "−43.66"}
{"compound": "Li4CrV3O8", "a (Å)": "5.812", "c (Å)": "14.397", "A–O distance (Å)": "2.01", "formation energy from the elements (eV per formula unit)": "−39.83"}
{"compound": "Li4CrFe3O8", "a (Å)": "5.845", "c (Å)": "14.378", "A–O distance (Å)": "2.02", "formation energy from the elements (eV per formula unit)": "−33.16"}
{"compound": "Li4CrCo3O8", "a (Å)": "5.639", "c (Å)": "14.051", "A–O distance (Å)": "1.92", "formation energy from the elements (eV per formula unit)": "−30.75"}
{"compound": "Li4CrCu3O8", "a (Å)": "5.762", "c (Å)": "14.199", "A–O distance (Å)": "1.98", "formation energy from the elements (eV per formula unit)": "−24.09"}

---

Li4G3Fe5O16 (Cm), G = Cr, Co, Ni and Cu (±0.7 kcal/mol per atom)

compound      a (Å)  b (Å)  c (Å)  β (°)  G–O distance (Å)  energy of formation (kcal/mol)
Li4Cr3Fe5O16  9.863  5.716  9.372  90.4   1.93              -1213
Li4Co3Fe5O16  9.708  5.649  9.302  90.1   1.88              -1025
Li4Ni3Fe5O16  9.861  5.709  9.334  90.3   1.84              -978
Li4Cu3Fe5O16  9.923  5.700  9.336  90.9   1.93              -868